## Relaxed crystal structures (calculated, machine-learned potential, ±1.2 kcal/mol per atom)

### NaCo3H2P3O12
Space group C2/c (No. 15), 84 atoms in the conventional cell
Cell: a = 11.786 Å, b = 12.119 Å, c = 6.484 Å, β = 114.02 °
Na ×4 at 0.0000 0.9547 0.7500
Co ×4 at 0.0000 0.7224 0.2500
Co ×8 at 0.7132 0.3370 0.1271
P ×4 at 0.0000 0.3157 0.2500
P ×8 at 0.2839 0.6107 0.3896
H ×8 at 0.1174 0.5104 0.3103
O ×8 at 0.0363 0.7585 0.9624
O ×8 at 0.8922 0.3906 0.2352
O ×8 at 0.1558 0.8265 0.3878
O ×8 at 0.8584 0.5922 0.1566
O ×8 at 0.2865 0.6780 0.1942
O ×8 at 0.6538 0.4998 0.0953
Volume 211.5 Å³ per formula unit, formation energy -1001 kcal/mol

---

### NaCo2H3S2O10
Space group Cm (No. 8), 36 atoms in the conventional cell
Cell: a = 8.624 Å, b = 6.253 Å, c = 7.330 Å, β = 115.36 °
Na ×2 at 0.5010 0.0000 0.5016
Co ×4 at 0.2531 0.7529 0.9981
H ×2 at 0.6981 0.0000 0.2390
H ×2 at 0.3131 0.0000 0.7699
H ×2 at 0.5221 0.0000 0.0179
S ×2 at 0.0953 0.0000 0.2949
S ×2 at 0.9065 0.0000 0.7050
O ×2 at 0.2233 0.0000 0.5019
O ×2 at 0.7789 0.0000 0.4972
O ×2 at 0.6589 0.0000 0.0924
O ×2 at 0.3488 0.0000 0.9148
O ×2 at 0.1884 0.0000 0.1615
O ×2 at 0.8109 0.0000 0.8362
O ×4 at 0.4870 0.6940 0.2500
O ×4 at 0.5141 0.3058 0.7508
Volume 178.6 Å³ per formula unit, formation energy -649 kcal/mol

---

### NaCo2H3Se2O10
Space group P1 (No. 1), 18 atoms in the conventional cell
Cell: a = 5.732 Å, b = 6.215 Å, c = 8.005 Å, α = 110.10 °, β = 108.58 °, γ = 92.47 °
Na ×1 at 0.3842 0.1150 0.4174
Co ×1 at 0.4737 0.4665 0.1399
Co ×1 at 0.0068 0.4638 0.1514
H ×1 at 0.1737 0.0006 0.8564
H ×1 at 0.6326 0.3175 0.8511
H ×1 at 0.1768 0.9435 0.9250
Se ×1 at 0.0261 0.4217 0.7126
Se ×1 at 0.8805 0.7944 0.4356
O ×1 at 0.6678 0.3480 0.9864
O ×1 at 0.2777 0.3427 0.2315
O ×1 at 0.8254 0.4904 0.3449
O ×1 at 0.0572 0.7998 0.3013
O ×1 at 0.2006 0.2320 0.6416
O ×1 at 0.5912 0.8033 0.2922
O ×1 at 0.7547 0.2634 0.6630
O ×1 at 0.1568 0.5111 0.9673
O ×1 at 0.6327 0.7958 0.8531
O ×1 at 0.5228 0.7724 0.6903
Volume 250.1 Å³ per formula unit, formation energy -347 kcal/mol

---

## Relaxed crystal structures (±0.05 eV per atom)

### Na2CoH4Se2O10
Space group P-1 (No. 2), 19 atoms in the conventional cell
Cell: a = 5.967 Å, b = 6.124 Å, c = 6.910 Å, α = 68.49 °, β = 82.02 °, γ = 63.72 °
Na ×2 at 0.6910 0.6586 0.8565; neighbours 6 O at 2.37–2.60 Å
Co ×1 at 0.0000 0.0000 0.0000; neighbours 6 O at 2.01–2.18 Å
H ×2 at 0.1535 0.0185 0.6375; neighbours 1 O at 0.99 Å
H ×2 at 0.0977 0.0051 0.3281; neighbours 1 O at 0.97 Å
Se ×2 at 0.7274 0.6129 0.3440; neighbours 3 O at 1.66–1.81 Å
O ×2 at 0.8935 0.6776 0.1334; neighbours 1 Se at 1.67 Å, 1 Co at 2.18 Å, 2 Na at 2.41–2.46 Å
O ×2 at 0.3544 0.7508 0.0995; neighbours 1 O at 1.49 Å, 1 Co at 2.01 Å, 2 Na at 2.43–2.54 Å
O ×2 at 0.7507 0.7620 0.4928; neighbours 1 Se at 1.66 Å, 1 Na at 2.37 Å
O ×2 at 0.9267 0.0947 0.2739; neighbours 2 H at 0.97–0.99 Å, 1 Co at 2.11 Å
O ×2 at 0.4182 0.8534 0.2379; neighbours 1 O at 1.49 Å, 1 Se at 1.81 Å, 1 Na at 2.60 Å
Volume 210.5 Å³ per formula unit, formation energy -20.26 eV per formula unit

### NaCo2HSe2O7
Space group Pnma (No. 62), 52 atoms in the conventional cell
Cell: a = 13.186 Å, b = 5.985 Å, c = 8.301 Å
Na ×4 at 0.2485 0.2500 0.1272; neighbours 6 O at 2.26–2.96 Å
Co ×4 at 0.5000 0.5000 0.5000; neighbours 6 O at 2.04–2.11 Å
Co ×4 at 0.6133 0.7500 0.2128; neighbours 6 O at 2.05–2.15 Å
H ×4 at 0.1612 0.7500 0.9678; neighbours 1 O at 0.96 Å
Se ×4 at 0.8294 0.7500 0.2250; neighbours 3 O at 1.70–1.72 Å
Se ×4 at 0.5243 0.2500 0.1200; neighbours 3 O at 1.68–1.70 Å
O ×4 at 0.6085 0.2500 0.5423; neighbours 1 Se at 1.72 Å, 2 Co at 2.10 Å, 1 Na at 2.32 Å
O ×4 at 0.5908 0.7500 0.9682; neighbours 1 Se at 1.68 Å, 1 Co at 2.05 Å, 1 Na at 2.26 Å
O ×8 at 0.7547 0.4602 0.6950; neighbours 1 Se at 1.70 Å, 1 Co at 2.15 Å, 2 Na at 2.28–2.96 Å
O ×8 at 0.5132 0.4718 0.2474; neighbours 1 Se at 1.70 Å, 2 Co at 2.11–2.14 Å
O ×4 at 0.1027 0.7500 0.0376; neighbours 1 H at 0.96 Å, 3 Co at 2.04–2.08 Å
Volume 163.8 Å³ per formula unit, formation energy -16.79 eV per formula unit

### Na4CoV10H44O52
Space group P-1 (No. 2), 111 atoms in the conventional cell
Cell: a = 8.800 Å, b = 11.329 Å, c = 11.671 Å, α = 107.73 °, β = 95.56 °, γ = 100.03 °
Na ×2 at 0.7834 0.9000 0.2028; neighbours 6 O at 2.31–2.48 Å
Na ×1 at 0.0000 0.0000 0.5000; neighbours 6 O at 2.40–2.42 Å
Na ×1 at 0.0000 0.0000 0.0000; neighbours 6 O at 2.33–2.41 Å
V ×2 at 0.5457 0.4765 0.7238; neighbours 6 O at 1.62–2.24 Å
V ×2 at 0.7085 0.7469 0.7389; neighbours 6 O at 1.60–2.27 Å
V ×2 at 0.4813 0.7398 0.5150; neighbours 6 O at 1.62–2.24 Å
V ×2 at 0.3110 0.4649 0.4989; neighbours 6 O at 1.68–2.12 Å
V ×2 at 0.3579 0.6891 0.7384; neighbours 6 O at 1.61–2.33 Å
Co ×1 at 0.0000 0.5000 0.0000; neighbours 6 O at 2.05–2.08 Å
H ×2 at 0.9955 0.1668 0.3535; neighbours 1 O at 0.96 Å
H ×2 at 0.2509 0.0243 0.3705; neighbours 1 O at 0.98 Å
H ×2 at 0.2600 0.8958 0.3868; neighbours 1 O at 0.97 Å
H ×2 at 0.1147 0.3716 0.1303; neighbours 1 O at 0.99 Å
H ×2 at 0.7377 0.5915 0.0523; neighbours 1 O at 0.98 Å
H ×2 at 0.9316 0.3292 0.1186; neighbours 1 O at 0.97 Å
H ×2 at 0.5558 0.0380 0.2970; neighbours 1 O at 0.97 Å
H ×2 at 0.8270 0.1501 0.3766; neighbours 1 O at 0.97 Å
H ×2 at 0.2331 0.6484 0.1642; neighbours 1 O at 0.97 Å
H ×2 at 0.0872 0.8881 0.2014; neighbours 1 O at 0.97 Å
H ×2 at 0.7329 0.4895 0.1156; neighbours 1 O at 0.97 Å
H ×2 at 0.0855 0.6348 0.2284; neighbours 1 O at 0.98 Å
H ×2 at 0.3380 0.0646 0.0262; neighbours 1 O at 0.97 Å
H ×2 at 0.5371 0.6800 0.0889; neighbours 1 O at 0.97 Å
H ×2 at 0.9254 0.7584 0.3560; neighbours 1 O at 0.97 Å
H ×2 at 0.7574 0.7537 0.3776; neighbours 1 O at 0.97 Å
H ×2 at 0.5851 0.6919 0.9681; neighbours 1 O at 0.97 Å
H ×2 at 0.0173 0.7847 0.0784; neighbours 1 O at 0.97 Å
H ×2 at 0.9616 0.5650 0.3724; neighbours 1 O at 0.97 Å
H ×2 at 0.5193 0.9169 0.3326; neighbours 1 O at 0.97 Å
H ×2 at 0.2858 0.9287 0.9365; neighbours 1 O at 0.96 Å
H ×2 at 0.1414 0.6175 0.3947; neighbours 1 O at 0.98 Å
O ×2 at 0.5567 0.9487 0.2701; neighbours 2 H at 0.97 Å, 1 Na at 2.31 Å
O ×2 at 0.2626 0.0120 0.9552; neighbours 2 H at 0.96 Å, 2 Na at 2.38–2.41 Å
O ×2 at 0.6507 0.8263 0.6250; neighbours 2 V at 1.78–1.89 Å
O ×2 at 0.3893 0.3618 0.5866; neighbours 3 V at 1.94–1.98 Å
O ×2 at 0.0140 0.3591 0.0780; neighbours 2 H at 0.97–0.99 Å, 1 Co at 2.08 Å
O ×2 at 0.4492 0.8340 0.4399; neighbours 1 V at 1.62 Å
O ×2 at 0.1209 0.6427 0.1531; neighbours 2 H at 0.97 Å, 1 Co at 2.05 Å
O ×2 at 0.1863 0.9430 0.3660; neighbours 2 H at 0.97 Å, 1 Na at 2.41 Å
O ×2 at 0.0175 0.8711 0.1256; neighbours 2 H at 0.97 Å, 2 Na at 2.36 Å
O ×2 at 0.0410 0.6318 0.3641; neighbours 2 H at 0.97 Å
O ×2 at 0.6262 0.7044 0.0518; neighbours 2 H at 0.97 Å, 1 Na at 2.45 Å
O ×2 at 0.2349 0.7389 0.8254; neighbours 1 V at 1.61 Å
O ×2 at 0.7123 0.6113 0.7939; neighbours 2 V at 1.84 Å
O ×2 at 0.4054 0.5565 0.7952; neighbours 2 V at 1.78–1.91 Å
O ×2 at 0.8436 0.8058 0.3570; neighbours 2 H at 0.97 Å, 2 Na at 2.40 Å
O ×2 at 0.5715 0.3800 0.7975; neighbours 1 V at 1.62 Å
O ×2 at 0.2128 0.5390 0.6071; neighbours 2 V at 1.69–2.04 Å
O ×2 at 0.5462 0.7891 0.8194; neighbours 2 V at 1.82–1.84 Å
O ×2 at 0.8605 0.8465 0.8217; neighbours 1 V at 1.60 Å, 1 Na at 2.33 Å
O ×2 at 0.3444 0.7698 0.6256; neighbours 2 V at 1.82–1.85 Å
O ×2 at 0.5150 0.5947 0.6043; neighbours 6 V at 2.11–2.33 Å
O ×2 at 0.3284 0.5829 0.4130; neighbours 3 V at 1.90–2.04 Å
O ×2 at 0.8192 0.6553 0.6048; neighbours 2 V at 1.68–2.03 Å
O ×2 at 0.9111 0.1046 0.3617; neighbours 2 H at 0.96 Å, 2 Na at 2.42–2.48 Å
O ×2 at 0.7899 0.5247 0.0617; neighbours 2 H at 0.97 Å, 1 Co at 2.08 Å
O ×2 at 0.3583 0.8239 0.0717
Volume 1077.4 Å³ per formula unit, formation energy -168.90 eV per formula unit

### CoNiH32P4O20
Space group I-4c2 (No. 120), 232 atoms in the conventional cell
Cell: a = 10.275 Å, c = 20.265 Å
Co ×4 at 0.0000 0.5000 0.5000; neighbours 6 O at 2.07 Å
Ni ×4 at 0.0000 0.0000 0.7500; neighbours 6 O at 2.04 Å
P ×16 at 0.2583 0.7496 0.8746; neighbours 2 H at 1.40 Å, 2 O at 1.52 Å
H ×16 at 0.0538 0.2450 0.5287; neighbours 1 O at 0.98 Å
H ×16 at 0.2514 0.9446 0.7789; neighbours 1 O at 0.98 Å
H ×16 at 0.4413 0.7432 0.9737; neighbours 1 O at 0.98 Å
H ×16 at 0.2527 0.0571 0.7240; neighbours 1 O at 0.98 Å
H ×16 at 0.1744 0.6744 0.8361; neighbours 1 P at 1.40 Å
H ×16 at 0.3258 0.3244 0.5869; neighbours 1 P at 1.40 Å
H ×16 at 0.4438 0.9456 0.8707; neighbours 1 O at 0.98 Å
H ×16 at 0.0538 0.0570 0.6220; neighbours 1 O at 0.98 Å
O ×16 at 0.3375 0.8374 0.8298; neighbours 1 P at 1.52 Å
O ×16 at 0.1609 0.1632 0.5808; neighbours 1 P at 1.52 Å
O ×8 at 0.5000 0.0000 0.8981; neighbours 2 H at 0.98 Å, 1 Co at 2.07 Å
O ×8 at 0.0000 0.0000 0.6492; neighbours 2 H at 0.98 Å, 1 Ni at 2.04 Å
O ×16 at 0.9929 0.2978 0.5032; neighbours 2 H at 0.98 Å, 1 Co at 2.08 Å
O ×16 at 0.1985 0.0068 0.7543; neighbours 2 H at 0.98 Å, 1 Ni at 2.04 Å
Volume 534.9 Å³ per formula unit, formation energy -66.87 eV per formula unit

### CoNiH24S2O20
Space group C2/c (No. 15), 192 atoms in the conventional cell
Cell: a = 9.898 Å, b = 7.187 Å, c = 24.036 Å, β = 99.36 °
Co ×4 at 0.0000 0.0000 0.0000; neighbours 6 O at 2.06–2.09 Å
Ni ×4 at 0.5000 0.5569 0.2500; neighbours 6 O at 2.05–2.07 Å
H ×8 at 0.7942 0.8614 0.0505; neighbours 1 O at 0.97 Å
H ×8 at 0.7224 0.9674 0.9954; neighbours 1 O at 0.97 Å
H ×8 at 0.0361 0.6729 0.0544; neighbours 1 O at 0.98 Å
H ×8 at 0.1593 0.8052 0.0773; neighbours 1 O at 0.97 Å
H ×8 at 0.8795 0.8138 0.9068; neighbours 1 O at 0.97 Å
H ×8 at 0.0177 0.7194 0.9318; neighbours 1 O at 0.98 Å
H ×8 at 0.8398 0.9475 0.1561; neighbours 1 O at 0.97 Å
H ×8 at 0.3365 0.6672 0.1575; neighbours 1 O at 0.97 Å
H ×8 at 0.5752 0.8620 0.1992; neighbours 1 O at 0.98 Å
H ×8 at 0.7071 0.7806 0.2363; neighbours 1 O at 0.97 Å
H ×8 at 0.0677 0.7462 0.2011; neighbours 1 O at 0.98 Å
H ×8 at 0.6649 0.4050 0.1893; neighbours 1 O at 0.98 Å
S ×8 at 0.8708 0.5519 0.1227; neighbours 4 O at 1.47–1.48 Å
O ×8 at 0.9894 0.5588 0.1680; neighbours 1 S at 1.47 Å
O ×8 at 0.7750 0.4055 0.1351; neighbours 1 S at 1.48 Å
O ×8 at 0.8005 0.7337 0.1171; neighbours 1 S at 1.48 Å
O ×8 at 0.9156 0.5068 0.0684; neighbours 1 S at 1.48 Å
O ×8 at 0.8089 0.9407 0.0194; neighbours 2 H at 0.97 Å, 1 Co at 2.06 Å
O ×8 at 0.0951 0.7710 0.0438; neighbours 2 H at 0.97 Å, 1 Co at 2.09 Å
O ×8 at 0.9708 0.8393 0.9272; neighbours 2 H at 0.97 Å, 1 Co at 2.08 Å
O ×8 at 0.8494 0.0560 0.1807; neighbours 2 H at 0.97 Å, 1 Ni at 2.05 Å
O ×8 at 0.6169 0.7482 0.2164; neighbours 2 H at 0.97 Å, 1 Ni at 2.05 Å
O ×8 at 0.1174 0.8552 0.2187; neighbours 2 H at 0.98 Å, 1 Ni at 2.07 Å
Volume 421.8 Å³ per formula unit, formation energy -59.71 eV per formula unit

### CoH2O2
Space group P3m1 (No. 156), 5 atoms in the conventional cell
Cell: a = 3.399 Å, c = 4.304 Å
Co ×1 at 0.6667 0.3333 0.9792; neighbours 6 O at 2.12–2.19 Å
H ×1 at 0.3333 0.6667 0.0211; neighbours 1 O at 0.98 Å
H ×1 at 0.0000 0.0000 0.4300; neighbours 1 O at 0.97 Å
O ×1 at 0.3333 0.6667 0.7943; neighbours 1 H at 0.98 Å, 3 Co at 2.12 Å
O ×1 at 0.0000 0.0000 0.2057; neighbours 1 H at 0.97 Å, 3 Co at 2.19 Å
Volume 43.1 Å³ per formula unit, formation energy -4.63 eV per formula unit

### CoH2O2
Space group R-3m (No. 166), 15 atoms in the conventional cell
Cell: a = 3.160 Å, c = 14.276 Å
Co ×3 at 0.6667 0.3333 0.8333; neighbours 6 O at 2.10 Å
H ×6 at 0.0000 0.0000 0.6936; neighbours 1 O at 0.96 Å
O ×6 at 0.0000 0.0000 0.7608; neighbours 1 H at 0.96 Å, 3 Co at 2.10 Å
Volume 41.2 Å³ per formula unit, formation energy -5.85 eV per formula unit

### CoHO2
Space group P-1 (No. 2), 16 atoms in the conventional cell
Cell: a = 4.711 Å, b = 4.927 Å, c = 5.695 Å, α = 89.86 °, β = 72.37 °, γ = 80.03 °
Co ×1 at 0.0000 0.0000 0.5000; neighbours 6 O at 1.89 Å
Co ×2 at 0.9994 0.4953 0.2446; neighbours 6 O at 1.87–1.93 Å
Co ×1 at 0.0000 0.0000 0.0000; neighbours 6 O at 1.90 Å
H ×2 at 0.5510 0.2404 0.8618; neighbours 1 O at 1.03 Å
H ×2 at 0.4481 0.2563 0.3887; neighbours 1 O at 1.03 Å
O ×2 at 0.7836 0.2013 0.8037; neighbours 1 H at 1.03 Å, 3 Co at 1.90–1.93 Å
O ×2 at 0.7852 0.2022 0.3033; neighbours 3 Co at 1.87–1.90 Å
O ×2 at 0.7843 0.7037 0.5525; neighbours 1 H at 1.03 Å, 3 Co at 1.89–1.93 Å
O ×2 at 0.7849 0.7009 0.0547; neighbours 3 Co at 1.87–1.90 Å
Volume 31.0 Å³ per formula unit, formation energy -5.00 eV per formula unit